## Crystal structure (computed, machine-learned potential, ±1.2 kcal/mol per atom)

SrPdSn3
Space group I4mm (No. 107), 10 atoms in the conventional cell
Cell: a = 4.772 Å, c = 11.155 Å
Sr ×2 at 0.5000 0.5000 0.4966; neighbours 12 Sn at 3.51–3.67 Å, 5 Pd at 3.74–3.96 Å, 4 Sr at 4.77 Å
Sn ×2 at 0.0000 0.0000 0.4102; neighbours 1 Pd at 2.58 Å, 4 Sn at 3.01 Å, 4 Sr at 3.51 Å
Sn ×4 at 0.5000 0.0000 0.2462; neighbours 2 Pd at 2.66 Å, 6 Sn at 3.01–3.37 Å, 4 Sr at 3.67 Å
Pd ×2 at 0.5000 0.5000 0.1418; neighbours 5 Sn at 2.58–2.66 Å, 5 Sr at 3.74–3.96 Å
Volume 127.0 Å³ per formula unit, formation energy -73 kcal/mol
Same arrangement of atoms: CeAuGa3, SrNiSn3, SmNiGa3, TbNiGa3

---

## Crystal structures (±0.05 eV/atom)

### SrCaLaBiO6
Space group P-1 (No. 2), 20 atoms in the conventional cell
Cell: a = 5.820 Å, b = 6.042 Å, c = 8.329 Å, α = 89.58 °, β = 89.91 °, γ = 89.96 °
Sr ×2 at 0.0146 0.4478 0.2527; neighbours 8 O at 2.47–3.11 Å
Ca ×1 at 0.0000 0.0000 0.5000; neighbours 6 O at 2.29–2.31 Å
Ca ×1 at 0.5000 0.5000 0.0000; neighbours 6 O at 2.29–2.31 Å
La ×2 at 0.5156 0.0554 0.7504; neighbours 8 O at 2.40–2.95 Å
Bi ×1 at 0.0000 0.0000 0.0000; neighbours 6 O at 2.08–2.10 Å
Bi ×1 at 0.5000 0.5000 0.5000; neighbours 6 O at 2.07–2.12 Å
O ×2 at 0.1163 0.9589 0.7639; neighbours 1 Bi at 2.10 Å, 1 Ca at 2.31 Å, 1 La at 2.40 Å, 1 Sr at 2.58 Å
O ×2 at 0.3958 0.4480 0.7368; neighbours 1 Bi at 2.08 Å, 1 Ca at 2.30 Å, 1 Sr at 2.47 Å, 1 La at 2.47 Å
O ×2 at 0.3237 0.2054 0.4406; neighbours 1 Bi at 2.12 Å, 1 Ca at 2.31 Å, 2 La at 2.43–2.95 Å, 1 Sr at 2.79 Å
O ×2 at 0.2946 0.1843 0.0521; neighbours 1 Bi at 2.09 Å, 1 Ca at 2.29 Å, 2 La at 2.45–2.93 Å, 1 Sr at 2.83 Å
O ×2 at 0.2173 0.6940 0.4457; neighbours 1 Bi at 2.07 Å, 1 Ca at 2.29 Å, 2 Sr at 2.50–2.97 Å, 1 La at 2.71 Å
O ×2 at 0.1927 0.7245 0.0666; neighbours 1 Bi at 2.08 Å, 1 Ca at 2.31 Å, 2 Sr at 2.50–3.11 Å, 1 La at 2.65 Å
Volume 146.4 Å³ per formula unit, formation energy -2.686 eV/atom

### NaRuH6NCl4O4
Space group P2_1 (No. 4), 68 atoms in the conventional cell
Cell: a = 6.272 Å, b = 15.291 Å, c = 11.582 Å, β = 97.69 °
Na ×2 at 0.3176 0.4129 0.1179; neighbours 2 O at 2.25–2.78 Å, 4 Cl at 2.72–2.89 Å
Na ×2 at 0.8588 0.0827 0.6212; neighbours 3 O at 2.28–2.86 Å, 4 Cl at 2.71–2.99 Å
H ×2 at 0.4359 0.1624 0.8705; neighbours 1 Ru at 1.57 Å
H ×2 at 0.9772 0.3193 0.4243; neighbours 1 Ru at 1.57 Å
H ×2 at 0.2363 0.7609 0.0632; neighbours 1 Ru at 1.79 Å
H ×2 at 0.6810 0.7287 0.5314; neighbours 1 Ru at 1.78 Å
H ×2 at 0.3370 0.7559 0.1151; neighbours 1 Ru at 1.77 Å
H ×2 at 0.7939 0.7315 0.5758; neighbours 1 Ru at 1.76 Å
H ×2 at 0.8760 0.6794 0.8929; neighbours 1 Cl at 1.31 Å
H ×2 at 0.2852 0.8099 0.3612; neighbours 1 Cl at 1.31 Å
H ×2 at 0.8770 0.9224 0.1793; neighbours 1 Cl at 1.29 Å
H ×2 at 0.2609 0.5839 0.6531; neighbours 1 Cl at 1.30 Å
H ×2 at 0.3024 0.0489 0.3023
H ×2 at 0.7586 0.5480 0.6468
Ru ×2 at 0.3695 0.6625 0.0291; neighbours 3 H at 1.57–1.79 Å, 1 N at 2.03 Å, 3 Cl at 2.32–2.65 Å
Ru ×2 at 0.8048 0.8275 0.4927; neighbours 3 H at 1.57–1.78 Å, 1 N at 2.02 Å, 3 Cl at 2.32–2.68 Å
N ×2 at 0.4805 0.5505 0.9642; neighbours 2 O at 1.23–1.25 Å, 1 Ru at 2.03 Å
N ×2 at 0.8987 0.9433 0.4326; neighbours 2 O at 1.24 Å, 1 Ru at 2.02 Å
Cl ×2 at 0.1682 0.5819 0.1475; neighbours 1 Ru at 2.34 Å, 2 Na at 2.71–2.79 Å
Cl ×2 at 0.6643 0.9052 0.6373; neighbours 1 Ru at 2.32 Å, 2 Na at 2.82–2.99 Å
Cl ×2 at 0.9867 0.9140 0.0933; neighbours 1 H at 1.29 Å, 1 Na at 2.89 Å
Cl ×2 at 0.3018 0.6568 0.6021; neighbours 1 H at 1.30 Å, 1 Na at 2.88 Å
Cl ×2 at 0.5885 0.7426 0.9221; neighbours 1 Ru at 2.32 Å, 1 Na at 2.72 Å
Cl ×2 at 0.9714 0.7520 0.3545; neighbours 1 Ru at 2.33 Å, 1 Na at 2.80 Å
Cl ×2 at 0.0511 0.6515 0.8547; neighbours 1 H at 1.31 Å, 1 Ru at 2.65 Å
Cl ×2 at 0.4547 0.8513 0.3355; neighbours 1 H at 1.31 Å, 1 Ru at 2.68 Å
O ×2 at 0.9017 0.3686 0.1549; neighbours 1 O at 1.20 Å, 1 Na at 2.78 Å
O ×2 at 0.4195 0.1004 0.6212; neighbours 1 O at 1.20 Å, 1 Na at 2.77 Å
O ×2 at 0.4682 0.5423 0.8582; neighbours 1 N at 1.23 Å
O ×2 at 0.8272 0.9674 0.3323; neighbours 1 N at 1.24 Å
O ×2 at 0.7863 0.3861 0.2268; neighbours 1 O at 1.20 Å
O ×2 at 0.3132 0.0654 0.6871; neighbours 1 O at 1.20 Å, 1 Na at 2.86 Å
O ×2 at 0.0131 0.9940 0.4971; neighbours 1 N at 1.24 Å, 1 Na at 2.28 Å
O ×2 at 0.5557 0.4900 0.0298; neighbours 1 N at 1.25 Å, 1 Na at 2.25 Å
Volume 275.2 Å³ per formula unit, formation energy -0.412 eV/atom

### CaEuYSbO6
Space group F-43m (No. 216), 40 atoms in the conventional cell
Cell: a = 8.226 Å
Ca ×4 at 0.2500 0.2500 0.7500; neighbours 12 O at 2.91 Å
Eu ×4 at 0.2500 0.7500 0.7500; neighbours 12 O at 2.91 Å
Y ×4 at 0.0000 0.0000 0.5000; neighbours 6 O at 2.16 Å
Sb ×4 at 0.0000 0.0000 0.0000; neighbours 6 O at 1.95 Å
O ×24 at 0.2369 0.0000 0.0000; neighbours 1 Sb at 1.95 Å, 1 Y at 2.16 Å, 2 Eu at 2.91 Å, 2 Ca at 2.91 Å
Volume 139.2 Å³ per formula unit, formation energy -2.918 eV/atom

### Cu2Te2Cl2O5
Space group P-4 (No. 81), 22 atoms in the conventional cell
Cell: a = 7.561 Å, c = 6.287 Å
Cu ×4 at 0.4517 0.7313 0.8414; neighbours 3 O at 1.94–1.96 Å, 1 Cl at 2.22 Å
Te ×4 at 0.6496 0.1698 0.3555; neighbours 3 O at 1.87–1.93 Å
Cl ×4 at 0.7821 0.0937 0.8098; neighbours 1 Cu at 2.22 Å
O ×2 at 0.5000 0.0000 0.2133; neighbours 2 Te at 1.93 Å
O ×4 at 0.3328 0.4128 0.8598; neighbours 1 Te at 1.89 Å, 2 Cu at 1.96 Å
O ×4 at 0.5281 0.7729 0.5508; neighbours 1 Te at 1.87 Å, 1 Cu at 1.94 Å
Volume 179.7 Å³ per formula unit, formation energy -1.009 eV/atom